## Relaxed crystal structures (calculated, from a machine-learned potential, ±1.2 kcal/mol per atom)

C9H28BPSi2
Space group P2_1/c (No. 14), 164 atoms in the conventional cell
Cell: a = 8.675 Å, b = 14.463 Å, c = 11.994 Å, β = 106.18 °
Si ×4 at 0.6905 0.3737 0.6830; neighbours 4 C at 1.87–1.91 Å
Si ×4 at 0.9694 0.2209 0.7402; neighbours 4 C at 1.87–1.91 Å
B ×4 at 0.5338 0.1738 0.8099; neighbours 3 H at 1.21 Å, 1 P at 1.91 Å
P ×4 at 0.6071 0.1647 0.6740; neighbours 3 C at 1.81 Å, 1 B at 1.91 Å
H ×4 at 0.4449 0.1080 0.8027; neighbours 1 B at 1.21 Å
H ×4 at 0.4627 0.2464 0.8028; neighbours 1 B at 1.21 Å
H ×4 at 0.6489 0.1701 0.8941; neighbours 1 B at 1.21 Å
H ×4 at 0.7500 0.2488 0.5660; neighbours 1 C at 1.10 Å
H ×4 at 0.4786 0.1677 0.4663; neighbours 1 C at 1.09 Å
H ×4 at 0.3677 0.2307 0.5444; neighbours 1 C at 1.09 Å
H ×4 at 0.3634 0.1086 0.5462; neighbours 1 C at 1.09 Å
H ×4 at 0.5908 0.0003 0.6606; neighbours 1 C at 1.09 Å
H ×4 at 0.7873 0.0344 0.7360; neighbours 1 C at 1.09 Å
H ×4 at 0.7220 0.0434 0.5819; neighbours 1 C at 1.09 Å
H ×4 at 0.6946 0.4682 0.8539; neighbours 1 C at 1.09 Å
H ×4 at 0.8692 0.3998 0.8842; neighbours 1 C at 1.09 Å
H ×4 at 0.6846 0.3488 0.8863; neighbours 1 C at 1.09 Å
H ×4 at 0.7713 0.4413 0.5187; neighbours 1 C at 1.09 Å
H ×4 at 0.9249 0.4606 0.6488; neighbours 1 C at 1.09 Å
H ×4 at 0.7464 0.5260 0.6177; neighbours 1 C at 1.09 Å
H ×4 at 0.4488 0.4679 0.6252; neighbours 1 C at 1.09 Å
H ×4 at 0.3949 0.3551 0.6570; neighbours 1 C at 1.09 Å
H ×4 at 0.4388 0.3788 0.5233; neighbours 1 C at 1.09 Å
H ×4 at 0.0382 0.1560 0.5691; neighbours 1 C at 1.09 Å
H ×4 at 0.9986 0.0645 0.6547; neighbours 1 C at 1.09 Å
H ×4 at 0.1810 0.1260 0.7002; neighbours 1 C at 1.09 Å
H ×4 at 0.0759 0.3798 0.8040; neighbours 1 C at 1.09 Å
H ×4 at 0.1045 0.3506 0.6678; neighbours 1 C at 1.09 Å
H ×4 at 0.2261 0.2998 0.7958; neighbours 1 C at 1.09 Å
H ×4 at 0.1145 0.1714 0.9371; neighbours 1 C at 1.09 Å
H ×4 at 0.9289 0.1132 0.8944; neighbours 1 C at 1.09 Å
H ×4 at 0.9351 0.2293 0.9386; neighbours 1 C at 1.09 Å
C ×4 at 0.7526 0.2501 0.6583; neighbours 1 H at 1.10 Å, 1 P at 1.81 Å, 2 Si at 1.91 Å
C ×4 at 0.4387 0.1688 0.5447; neighbours 3 H at 1.09 Å, 1 P at 1.81 Å
C ×4 at 0.6858 0.0500 0.6616; neighbours 3 H at 1.09 Å, 1 P at 1.81 Å
C ×4 at 0.7403 0.3994 0.8423; neighbours 3 H at 1.09 Å, 1 Si at 1.87 Å
C ×4 at 0.7956 0.4575 0.6108; neighbours 3 H at 1.09 Å, 1 Si at 1.87 Å
C ×4 at 0.4715 0.3944 0.6161; neighbours 3 H at 1.09 Å, 1 Si at 1.87 Å
C ×4 at 0.0524 0.1329 0.6581; neighbours 3 H at 1.09 Å, 1 Si at 1.87 Å
C ×4 at 0.1045 0.3235 0.7527; neighbours 3 H at 1.09 Å, 1 Si at 1.87 Å
C ×4 at 0.9873 0.1795 0.8911; neighbours 3 H at 1.09 Å, 1 Si at 1.87 Å
Volume 361.3 Å³ per formula unit, formation energy -201 kcal/mol

C2H30B20S
Space group P2_1/c (No. 14), 212 atoms in the conventional cell
Cell: a = 6.875 Å, b = 26.123 Å, c = 11.870 Å, β = 118.46 °
B ×4 at 0.8699 0.4242 0.4133; neighbours 1 H at 1.19 Å, 5 B at 1.72–1.80 Å
B ×4 at 0.9650 0.4321 0.3000; neighbours 1 H at 1.19 Å, 5 B at 1.76–1.77 Å
B ×4 at 0.0416 0.3769 0.3966; neighbours 1 H at 1.19 Å, 5 B at 1.73–1.79 Å
B ×4 at 0.8472 0.3584 0.4498; neighbours 6 B at 1.69–1.82 Å
B ×4 at 0.6834 0.4414 0.2593; neighbours 4 B at 1.66–1.83 Å, 1 S at 1.87 Å
B ×4 at 0.7411 0.4176 0.1494; neighbours 2 H at 1.19–1.32 Å, 3 B at 1.66–1.77 Å
B ×4 at 0.9502 0.3715 0.2298; neighbours 2 H at 1.19–1.31 Å, 3 B at 1.77 Å
B ×4 at 0.8894 0.3214 0.3385; neighbours 2 H at 1.19–1.32 Å, 3 B at 1.73–1.77 Å
B ×4 at 0.6249 0.3283 0.3266; neighbours 3 H at 1.18–1.34 Å, 3 B at 1.72–1.77 Å
B ×4 at 0.6018 0.3949 0.3447; neighbours 2 H at 1.19–1.32 Å, 4 B at 1.77–1.83 Å
B ×4 at 0.9429 0.3812 0.7236; neighbours 1 H at 1.19 Å, 5 B at 1.74–1.78 Å
B ×4 at 0.9344 0.3394 0.6027; neighbours 6 B at 1.69–1.80 Å
B ×4 at 0.1926 0.3595 0.7327; neighbours 1 H at 1.18 Å, 5 B at 1.74–1.79 Å
B ×4 at 0.1830 0.3761 0.8751; neighbours 1 H at 1.18 Å, 5 B at 1.72–1.78 Å
B ×4 at 0.7594 0.3297 0.6745; neighbours 2 H at 1.18–1.31 Å, 4 B at 1.74–1.97 Å
B ×4 at 0.8796 0.2779 0.6337; neighbours 3 H at 1.18–1.34 Å, 3 B at 1.73–1.77 Å
B ×4 at 0.1586 0.2954 0.6884; neighbours 2 H at 1.18–1.31 Å, 4 B at 1.74–1.97 Å
B ×4 at 0.3207 0.3196 0.8666; neighbours 2 H at 1.18–1.32 Å, 4 B at 1.75–1.97 Å
B ×4 at 0.1711 0.3220 0.9541; neighbours 3 H at 1.18–1.33 Å, 3 B at 1.72–1.78 Å
B ×4 at 0.9210 0.3545 0.8524; neighbours 2 H at 1.19–1.32 Å, 4 B at 1.75–1.97 Å
H ×4 at 0.9203 0.4527 0.5011; neighbours 1 B at 1.19 Å
H ×4 at 0.0951 0.4648 0.3147; neighbours 1 B at 1.19 Å
H ×4 at 0.2325 0.3693 0.4658; neighbours 1 B at 1.19 Å
H ×4 at 0.2144 0.4659 0.1687; neighbours 1 C at 1.09 Å
H ×4 at 0.2541 0.4820 0.0344; neighbours 1 C at 1.09 Å
H ×4 at 0.1830 0.5310 0.1134; neighbours 1 C at 1.09 Å
H ×4 at 0.4727 0.5632 0.3541; neighbours 1 C at 1.09 Å
H ×4 at 0.7270 0.5302 0.4459; neighbours 1 C at 1.09 Å
H ×4 at 0.4702 0.4973 0.3968; neighbours 1 C at 1.09 Å
H ×4 at 0.6965 0.4329 0.0457; neighbours 1 B at 1.19 Å
H ×4 at 0.7418 0.3669 0.1441; neighbours 2 B at 1.31–1.32 Å
H ×4 at 0.0598 0.3541 0.1864; neighbours 1 B at 1.19 Å
H ×4 at 0.6900 0.3137 0.2419; neighbours 2 B at 1.32–1.34 Å
H ×4 at 0.9780 0.2808 0.3614; neighbours 1 B at 1.19 Å
H ×4 at 0.5128 0.2954 0.3340; neighbours 1 B at 1.18 Å
H ×4 at 0.5008 0.3640 0.2452; neighbours 2 B at 1.32 Å
H ×4 at 0.4639 0.4074 0.3725; neighbours 1 B at 1.19 Å
H ×4 at 0.8623 0.4223 0.6918; neighbours 1 B at 1.19 Å
H ×4 at 0.3176 0.3819 0.7081; neighbours 1 B at 1.18 Å
H ×4 at 0.2746 0.4132 0.9331; neighbours 1 B at 1.18 Å
H ×4 at 0.7983 0.2822 0.7155; neighbours 2 B at 1.31–1.34 Å
H ×4 at 0.5645 0.3341 0.6223; neighbours 1 B at 1.18 Å
H ×4 at 0.7832 0.2442 0.5621; neighbours 1 B at 1.18 Å
H ×4 at 0.0703 0.2584 0.7237; neighbours 2 B at 1.31–1.34 Å
H ×4 at 0.2637 0.2748 0.6466; neighbours 1 B at 1.18 Å
H ×4 at 0.5137 0.3120 0.9222; neighbours 1 B at 1.18 Å
H ×4 at 0.2321 0.2833 0.9046; neighbours 2 B at 1.32–1.33 Å
H ×4 at 0.2425 0.3139 0.0647; neighbours 1 B at 1.18 Å
H ×4 at 0.9599 0.3072 0.8957; neighbours 2 B at 1.32–1.33 Å
H ×4 at 0.8154 0.3729 0.8969; neighbours 1 B at 1.19 Å
C ×4 at 0.2713 0.4950 0.1257; neighbours 3 H at 1.09 Å, 1 S at 1.80 Å
C ×4 at 0.5561 0.5264 0.3716; neighbours 3 H at 1.09 Å, 1 S at 1.79 Å
S ×4 at 0.5604 0.5072 0.2280; neighbours 2 C at 1.79 Å, 1 B at 1.87 Å
Volume 468.5 Å³ per formula unit, formation energy -97 kcal/mol

C2H7B3S
Space group Cc (No. 9), 156 atoms in the conventional cell
Cell: a = 9.482 Å, b = 12.945 Å, c = 12.704 Å, β = 111.85 °
B ×4 at 0.0002 0.9547 0.6422; neighbours 1 H at 1.19 Å, 5 B at 1.75–1.79 Å
B ×4 at 0.1156 0.8772 0.7542; neighbours 1 H at 1.19 Å, 1 C at 1.71 Å, 4 B at 1.75–1.80 Å
B ×4 at 0.6802 0.4992 0.7337; neighbours 1 H at 1.18 Å, 2 C at 1.71 Å, 3 B at 1.75–1.77 Å
B ×4 at 0.5249 0.5849 0.6883; neighbours 1 H at 1.19 Å, 1 C at 1.73 Å, 4 B at 1.74–1.77 Å
B ×4 at 0.8638 0.0180 0.6847; neighbours 1 H at 1.19 Å, 5 B at 1.74–1.82 Å
B ×4 at 0.9202 0.8855 0.7285; neighbours 1 H at 1.18 Å, 5 B at 1.76–1.82 Å
B ×4 at 0.0544 0.8897 0.8719; neighbours 1 H at 1.18 Å, 1 C at 1.63 Å, 3 B at 1.79–1.83 Å
B ×4 at 0.8877 0.9743 0.8222; neighbours 1 H at 1.26 Å, 4 B at 1.76–1.83 Å, 1 S at 1.89 Å
B ×4 at 0.4609 0.5969 0.8020; neighbours 1 H at 1.19 Å, 1 C at 1.61 Å, 3 B at 1.76–1.79 Å
H ×4 at 0.8214 0.7554 0.0664; neighbours 1 C at 1.09 Å
H ×4 at 0.6274 0.7178 0.0017; neighbours 1 C at 1.09 Å
H ×4 at 0.7692 0.6236 0.0702; neighbours 1 C at 1.09 Å
H ×4 at 0.4929 0.8157 0.0966; neighbours 1 C at 1.09 Å
H ×4 at 0.8015 0.3363 0.0825; neighbours 1 C at 1.09 Å
H ×4 at 0.3439 0.7634 0.9783; neighbours 1 C at 1.09 Å
H ×4 at 0.4737 0.8884 0.7640; neighbours 1 C at 1.09 Å
H ×4 at 0.5483 0.9500 0.6687; neighbours 1 C at 1.09 Å
H ×4 at 0.6131 0.8238 0.7251; neighbours 1 C at 1.09 Å
H ×4 at 0.0374 0.5739 0.8711; neighbours 1 C at 1.09 Å
H ×4 at 0.7278 0.1171 0.9405; neighbours 1 C at 1.09 Å
H ×4 at 0.6433 0.1206 0.7890; neighbours 1 C at 1.09 Å
H ×4 at 0.9767 0.9301 0.5472; neighbours 1 B at 1.19 Å
H ×4 at 0.1835 0.8019 0.7481; neighbours 1 B at 1.19 Å
H ×4 at 0.7919 0.5138 0.7152; neighbours 1 B at 1.18 Å
H ×4 at 0.5353 0.6568 0.6339; neighbours 1 B at 1.19 Å
H ×4 at 0.7375 0.0365 0.6218; neighbours 1 B at 1.19 Å
H ×4 at 0.8372 0.8146 0.6924; neighbours 1 B at 1.18 Å
H ×4 at 0.0688 0.8184 0.9332; neighbours 1 B at 1.18 Å
H ×4 at 0.4178 0.6790 0.8198; neighbours 1 B at 1.19 Å
H ×4 at 0.9995 0.9739 0.9149; neighbours 1 B at 1.26 Å
C ×4 at 0.7443 0.6942 0.0202; neighbours 3 H at 1.09 Å, 1 S at 1.80 Å
C ×4 at 0.3773 0.8285 0.0366; neighbours 3 H at 1.09 Å, 1 S at 1.80 Å
C ×4 at 0.5724 0.8984 0.7410; neighbours 3 H at 1.09 Å, 1 S at 1.79 Å
C ×4 at 0.6486 0.0796 0.8651; neighbours 3 H at 1.09 Å, 1 S at 1.80 Å
C ×4 at 0.6387 0.5746 0.8302; neighbours 1 C at 1.58 Å, 3 B at 1.61–1.73 Å, 1 S at 1.78 Å
C ×4 at 0.6934 0.4597 0.8657; neighbours 1 C at 1.58 Å, 3 B at 1.63–1.71 Å, 1 S at 1.80 Å
S ×4 at 0.7746 0.6743 0.8899; neighbours 2 C at 1.78–1.80 Å
S ×4 at 0.8862 0.4461 0.9639; neighbours 2 C at 1.80 Å
S ×4 at 0.7187 0.9510 0.8638; neighbours 2 C at 1.79 Å, 1 B at 1.89 Å
Volume 120.6 Å³ per formula unit, formation energy -32 kcal/mol

C2H18B10S
Space group P2_1/c (No. 14), 248 atoms in the conventional cell
Cell: a = 6.916 Å, b = 31.860 Å, c = 10.094 Å, β = 96.64 °
B: neighbours 3 to 6 B at 1.68–1.96 Å, 0 to 3 H at 1.18–1.36 Å, 0 to 1 S at 1.90 Å
H: neighbours 0 to 1 C at 1.09 Å, 0 to 2 B at 1.18–1.36 Å
C: neighbours 3 H at 1.09 Å, 1 S at 1.79 Å
S: neighbours 2 C at 1.79 Å, 1 B at 1.90 Å
Volume 276.2 Å³ per formula unit, formation energy -73 kcal/mol

CH5B5Te
Space group P-1 (No. 2), 48 atoms in the conventional cell
Cell: a = 6.715 Å, b = 8.448 Å, c = 9.695 Å, α = 82.89 °, β = 79.20 °, γ = 82.80 °
B ×2 at 0.0792 0.1471 0.2668; neighbours 1 H at 1.18 Å, 2 C at 1.71 Å, 3 B at 1.76 Å
B ×2 at 0.0413 0.3503 0.1960; neighbours 1 H at 1.18 Å, 1 C at 1.71 Å, 4 B at 1.77 Å
B ×2 at 0.2840 0.4148 0.1277; neighbours 1 H at 1.18 Å, 1 C at 1.69 Å, 4 B at 1.77 Å
B ×2 at 0.4714 0.2510 0.1559; neighbours 1 H at 1.18 Å, 2 C at 1.71 Å, 3 B at 1.77 Å
B ×2 at 0.4196 0.4066 0.2686; neighbours 1 H at 1.19 Å, 5 B at 1.77 Å
B ×2 at 0.4545 0.2047 0.3413; neighbours 1 H at 1.18 Å, 1 C at 1.70 Å, 4 B at 1.77 Å
B ×2 at 0.2116 0.1405 0.4101; neighbours 1 H at 1.18 Å, 1 C at 1.71 Å, 4 B at 1.77 Å
B ×2 at 0.0231 0.3005 0.3805; neighbours 1 H at 1.18 Å, 5 B at 1.76–1.79 Å
B ×2 at 0.1524 0.4674 0.2943; neighbours 1 H at 1.18 Å, 5 B at 1.77–1.78 Å
B ×2 at 0.2576 0.3382 0.4264; neighbours 1 H at 1.18 Å, 5 B at 1.77–1.79 Å
Te ×2 at 0.2000 0.1501 0.9242; neighbours 1 C at 2.15 Å
Te ×2 at 0.5734 0.1516 0.7691; neighbours 1 C at 2.15 Å
H ×2 at 0.9794 0.0463 0.2532; neighbours 1 B at 1.18 Å
H ×2 at 0.9052 0.3877 0.1332; neighbours 1 B at 1.18 Å
H ×2 at 0.3102 0.4964 0.0194; neighbours 1 B at 1.18 Å
H ×2 at 0.6182 0.2184 0.0728; neighbours 1 B at 1.18 Å
H ×2 at 0.5455 0.4945 0.2655; neighbours 1 B at 1.19 Å
H ×2 at 0.6010 0.1389 0.3825; neighbours 1 B at 1.18 Å
H ×2 at 0.1937 0.0302 0.4974; neighbours 1 B at 1.18 Å
H ×2 at 0.8635 0.3123 0.4568; neighbours 1 B at 1.18 Å
H ×2 at 0.0841 0.6016 0.3083; neighbours 1 B at 1.18 Å
H ×2 at 0.2676 0.3773 0.5377; neighbours 1 B at 1.18 Å
C ×2 at 0.2390 0.2231 0.1215; neighbours 1 C at 1.67 Å, 4 B at 1.69–1.71 Å, 1 Te at 2.15 Å
C ×2 at 0.3378 0.1002 0.2463; neighbours 1 C at 1.67 Å, 4 B at 1.70 Å, 1 Te at 2.15 Å
Volume 133.3 Å³ per formula unit, formation energy -6 kcal/mol

C4H9B20Te2
Space group P1 (No. 1), 70 atoms in the conventional cell
Cell: a = 6.226 Å, b = 10.747 Å, c = 12.581 Å, α = 101.82 °, β = 90.06 °, γ = 90.35 °
B: neighbours 0 to 1 H at 1.17–1.18 Å, 0 to 2 C at 1.47–1.72 Å, 0 to 6 B at 1.52–1.92 Å, 0 to 1 Te at 2.28 Å
Te: neighbours 0 to 1 C at 2.17 Å, 1 Te at 2.67 Å, 0 to 1 B at 2.28 Å
H: neighbours 0 to 1 C at 1.08 Å, 0 to 1 B at 1.17–1.18 Å
C: neighbours 0 to 1 C at 1.61 Å, 3 to 4 B at 1.47–1.72 Å, 0 to 1 Te at 2.17 Å, 0 to 1 H at 1.08 Å
Volume 412.0 Å³ per formula unit, formation energy 291 kcal/mol